Crystal structure (computed, from a machine-learned potential, ±0.03 eV/atom)

AgClO2
Space group P2_1/m (No. 11), 8 atoms in the conventional cell
Cell: a = 3.859 Å, b = 3.694 Å, c = 11.628 Å, β = 97.68 °
Ag ×2 at 0.7903 0.2500 0.1032
Cl ×2 at 0.3043 0.7500 0.1357
O ×2 at 0.9488 0.2500 0.3672
O ×2 at 0.2393 0.2500 0.4205
Volume 82.1 Å³ per formula unit, formation energy -0.305 eV/atom

Crystal structures (±0.7 kcal/mol per atom)

### MoF4
Space group P1 (No. 1), 10 atoms in the conventional cell
Cell: a = 4.894 Å, b = 5.205 Å, c = 5.610 Å, α = 116.73 °, β = 101.75 °, γ = 90.00 °
Mo ×1 at 0.0225 0.4365 0.9725; neighbours 7 F at 1.83–2.07 Å
Mo ×1 at 0.4668 0.9384 0.9764; neighbours 7 F at 1.84–2.07 Å
F ×1 at 0.2985 0.7967 0.2026; neighbours 2 Mo at 2.03 Å
F ×1 at 0.1904 0.5687 0.7307; neighbours 2 Mo at 2.07 Å
F ×1 at 0.7084 0.1106 0.8177; neighbours 2 Mo at 2.03 Å
F ×1 at 0.7095 0.6141 0.8175; neighbours 2 Mo at 2.03 Å
F ×1 at 0.8551 0.5797 0.2637; neighbours 1 Mo at 1.83 Å
F ×1 at 0.7662 0.0844 0.2735; neighbours 1 Mo at 1.84 Å
F ×1 at 0.2956 0.2975 0.2024; neighbours 2 Mo at 2.03 Å
F ×1 at 0.1898 0.0682 0.7304; neighbours 2 Mo at 2.07 Å
Volume 62.1 Å³ per formula unit, formation energy -275 kcal/mol

### Na2MgSb2O6
Space group P1 (No. 1), 11 atoms in the conventional cell
Cell: a = 5.638 Å, b = 5.781 Å, c = 5.842 Å, α = 97.56 °, β = 117.10 °, γ = 109.84 °
Na ×1 at 0.8251 0.2982 0.3809; neighbours 6 O at 2.28–3.03 Å
Na ×1 at 0.2003 0.8702 0.5891; neighbours 5 O at 2.23–2.51 Å
Mg ×1 at 0.0879 0.0318 0.0710; neighbours 5 O at 2.01–2.18 Å
Sb ×1 at 0.3724 0.5980 0.0757; neighbours 4 O at 2.00–2.21 Å
Sb ×1 at 0.6507 0.4467 0.8127; neighbours 6 O at 1.90–2.12 Å
O ×1 at 0.4293 0.1835 0.4634; neighbours 1 Sb at 1.90 Å, 1 Mg at 2.01 Å, 2 Na at 2.26–2.39 Å
O ×1 at 0.4178 0.2648 0.9904; neighbours 2 Sb at 2.06–2.12 Å, 1 Mg at 2.18 Å, 2 Na at 2.31–2.51 Å
O ×1 at 0.9397 0.3035 0.9851; neighbours 2 Sb at 2.00–2.21 Å, 1 Mg at 2.03 Å, 1 Na at 2.67 Å
O ×1 at 0.9324 0.7046 0.7666; neighbours 1 Sb at 1.92 Å, 1 Mg at 2.02 Å, 2 Na at 2.23–2.71 Å
O ×1 at 0.8257 0.7427 0.1572; neighbours 2 Sb at 2.02–2.19 Å, 1 Mg at 2.11 Å, 2 Na at 2.23–3.03 Å
O ×1 at 0.3188 0.5558 0.7081; neighbours 2 Sb at 2.00–2.03 Å, 2 Na at 2.23–2.28 Å
Volume 149.9 Å³ per formula unit, formation energy -483 kcal/mol